Polymorphs of KMg6Cd (calculated, machine-learned potential, ±5 kJ/mol)

a) Amm2, 207.9 Å³ per formula unit, energy above the lowest 0.0 kJ/mol; a = 5.113 Å, b = 6.488 Å, c = 12.534 Å
   K (0.500, 0.500, 0.308): 10 Mg at 3.29–3.69 Å, 2 Cd at 3.35 Å
   Mg (0.500, 0.243, 0.075): 7 Mg at 3.11–3.34 Å, 2 Cd at 3.15 Å, 2 K at 3.37–3.69 Å
   Mg (0.500, 0.000, 0.352): 8 Mg at 3.18–3.28 Å, 2 K at 3.29 Å
   Mg (0.000, 0.754, 0.434): 1 Cd at 2.99 Å, 7 Mg at 3.11–3.47 Å, 2 K at 3.43 Å
   Mg (0.000, 0.000, 0.188): 8 Mg at 3.28–3.47 Å, 2 Cd at 3.31 Å
   Cd (0.000, 0.500, 0.136): 8 Mg at 2.99–3.31 Å, 2 K at 3.35 Å
b) Amm2, 206.4 Å³ per formula unit, energy above the lowest 2.8 kJ/mol; a = 5.213 Å, b = 6.529 Å, c = 12.130 Å
   K (0.500, 0.000, 0.183): 2 Cd at 3.29 Å, 10 Mg at 3.32–3.51 Å
   Mg (0.500, 0.255, 0.426): 8 Mg at 3.18–3.33 Å, 1 Cd at 3.19 Å, 2 K at 3.38–3.51 Å
   Mg (0.000, 0.743, 0.076): 7 Mg at 3.14–3.52 Å, 2 Cd at 3.18 Å, 2 K at 3.36 Å
   Mg (0.000, 0.000, 0.352): 8 Mg at 3.14–3.29 Å, 2 K at 3.32 Å
   Mg (0.000, 0.500, 0.320): 10 Mg at 3.29–3.52 Å, 2 Cd at 3.33 Å
   Cd (0.500, 0.500, 0.150): 8 Mg at 3.18–3.33 Å, 2 K at 3.29 Å

* * *

Polymorphs of K4Cd2S4O19 (±7 meV/atom)

A) P2_1/c, 458.5 Å³ per formula unit, relative energy 23 meV/atom; a = 10.100 Å, b = 9.384 Å, c = 20.001 Å, β = 104.7 °
   K: 8 to 9 O at 2.56–3.50 Å
   Cd: 5 to 6 O at 2.13–2.54 Å
   S: 3 to 4 O at 1.45–1.56 Å
   O: 0 to 1 S at 1.45–1.56 Å, 0 to 2 Cd at 2.13–2.54 Å, 0 to 3 K at 2.56–3.50 Å, 0 to 1 O at 1.20 Å
B) P2_1/c, 444.0 Å³ per formula unit, relative energy 0 meV/atom; a = 9.610 Å, b = 9.530 Å, c = 19.944 Å, β = 103.5 °
   K: 9 O at 2.60–3.52 Å
   Cd: 5 O at 2.17–2.28 Å
   S: 4 O at 1.45–1.50 Å
   O: 0 to 1 S at 1.45–1.50 Å, 0 to 1 Cd at 2.17–2.28 Å, 0 to 4 K at 2.60–3.52 Å, 0 to 1 O at 1.20 Å

* * *

Polymorphs of K3Cd

a) I4/mmm, 194.9 Å³ per formula unit, relative energy 0 meV/atom; a = 6.439 Å, c = 9.399 Å
   K (0.500, 0.000, 0.750): 4 Cd at 3.99 Å, 10 K at 3.99–4.70 Å
   K (0.000, 0.000, 0.500): 8 K at 3.99 Å
   Cd (0.000, 0.000, 0.000): 8 K at 3.99 Å

b) Pm-3m, 199.4 Å³ per formula unit, relative energy 3 meV/atom; a = 5.842 Å
   K (0.000, 0.500, 0.500): 8 K at 4.13 Å, 4 Cd at 4.13 Å
   Cd (0.000, 0.000, 0.000): 12 K at 4.13 Å

c) Fm-3m, 196.0 Å³ per formula unit, relative energy 0 meV/atom; a = 9.221 Å
   K (0.750, 0.750, 0.250): 4 Cd at 3.99 Å, 10 K at 3.99–4.61 Å
   K (0.000, 0.500, 0.000): 8 K at 3.99 Å
   Cd (0.000, 0.000, 0.000): 8 K at 3.99 Å

* * *

Polymorphs of K2CdN12 (±2 kcal/mol)

A) C2/m, 241.3 Å³ per formula unit, relative energy 16.9 kcal/mol
   K: 7 N at 2.65–3.07 Å
   Cd: 6 N at 2.35–2.40 Å
   N: 1 N at 1.22 Å, 2 Cd at 2.40 Å, 2 K at 3.07 Å
   N: 2 N at 1.14–1.22 Å
   N: 1 N at 1.14 Å, 1 K at 2.65 Å
   N: 1 N at 1.18 Å, 1 Cd at 2.35 Å, 1 K at 2.90 Å
   N: 2 N at 1.17 Å
   N: 1 N at 1.17 Å, 3 K at 2.74–3.00 Å

B) C2/m, 229.5 Å³ per formula unit, relative energy 0.0 kcal/mol
   K: 11 N at 2.78–3.52 Å
   Cd: 6 N at 2.34–2.38 Å
   N: 1 N at 1.20 Å, 2 Cd at 2.38 Å, 1 K at 3.07 Å
   N: 2 N at 1.15–1.20 Å, 1 K at 3.52 Å
   N: 1 N at 1.15 Å, 2 K at 2.78 Å
   N: 1 N at 1.19 Å, 1 Cd at 2.34 Å, 2 K at 2.90 Å
   N: 2 N at 1.17–1.19 Å, 2 K at 3.50 Å
   N: 1 N at 1.17 Å, 3 K at 2.86–3.06 Å

* * *

Crystal structures (±0.7 kcal/mol per atom)

K4CdP6O20
Space group P-1 (No. 2), 31 atoms in the conventional cell
Cell: a = 7.288 Å, b = 7.351 Å, c = 8.834 Å, α = 97.02 °, β = 104.87 °, γ = 95.70 °
K ×2 at 0.2640 0.2754 0.5417; neighbours 9 O at 2.68–3.51 Å
K ×2 at 0.2937 0.4921 0.1238; neighbours 8 O at 2.61–3.47 Å
Cd ×1 at 0.0000 0.0000 0.0000; neighbours 6 O at 2.18–2.53 Å
P ×2 at 0.4662 0.0416 0.2198; neighbours 4 O at 1.47–1.61 Å
P ×2 at 0.7600 0.2373 0.5040; neighbours 4 O at 1.47–1.63 Å
P ×2 at 0.7796 0.2936 0.1920; neighbours 4 O at 1.48–1.60 Å
O ×2 at 0.2878 0.1172 0.1445; neighbours 1 P at 1.49 Å, 1 Cd at 2.18 Å, 1 K at 2.78 Å
O ×2 at 0.4666 0.8435 0.2285; neighbours 1 P at 1.47 Å, 2 K at 2.70–2.73 Å
O ×2 at 0.8389 0.0833 0.5810; neighbours 1 P at 1.48 Å, 2 K at 2.68–3.39 Å
O ×2 at 0.7542 0.4176 0.5950; neighbours 1 P at 1.47 Å, 3 K at 2.61–3.51 Å
O ×2 at 0.9238 0.2718 0.0999; neighbours 1 P at 1.49 Å, 1 Cd at 2.26 Å, 2 K at 2.95–3.03 Å
O ×2 at 0.6805 0.4598 0.1833; neighbours 1 P at 1.48 Å, 3 K at 2.77–2.84 Å
O ×2 at 0.5455 0.1675 0.3918; neighbours 2 P at 1.61 Å, 1 K at 2.84 Å
O ×2 at 0.8760 0.2727 0.3723; neighbours 2 P at 1.60–1.63 Å, 1 K at 2.84 Å
O ×2 at 0.6300 0.1075 0.1380; neighbours 2 P at 1.60 Å
O ×2 at 0.1080 0.1565 0.7926; neighbours 1 Cd at 2.53 Å, 2 K at 2.92–3.47 Å
Volume 449.8 Å³ per formula unit, formation energy -1529 kcal/mol

---

K2CdP2O7
Space group C2/c (No. 15), 48 atoms in the conventional cell
Cell: a = 9.711 Å, b = 5.522 Å, c = 12.695 Å, β = 106.82 °
K ×8 at 0.3501 0.2932 0.3304; neighbours 11 O at 2.66–3.34 Å
Cd ×4 at 0.7500 0.2500 0.5000; neighbours 6 O at 2.26–2.32 Å
P ×8 at 0.0273 0.7164 0.8701; neighbours 4 O at 1.50–1.63 Å
O ×4 at 0.0000 0.1548 0.2500; neighbours 2 P at 1.63 Å, 4 K at 2.83–3.34 Å
O ×8 at 0.6240 0.1760 0.6212; neighbours 1 P at 1.52 Å, 1 Cd at 2.26 Å, 3 K at 2.66–2.99 Å
O ×8 at 0.8947 0.4807 0.6352; neighbours 1 P at 1.52 Å, 1 Cd at 2.27 Å, 3 K at 2.83–3.04 Å
O ×8 at 0.8874 0.9036 0.5524; neighbours 1 P at 1.50 Å, 1 Cd at 2.32 Å, 3 K at 2.80–3.27 Å
Volume 162.9 Å³ per formula unit, formation energy -678 kcal/mol

---

KCdP3O9
Space group P-6c2 (No. 188), 28 atoms in the conventional cell
Cell: a = 6.735 Å, c = 10.146 Å
K ×2 at 0.6667 0.3333 0.5000; neighbours 6 O at 2.74 Å
Cd ×2 at 0.3333 0.6667 0.5000; neighbours 6 O at 2.26 Å
P ×6 at 0.0403 0.7687 0.7500; neighbours 4 O at 1.48–1.59 Å
O ×12 at 0.6102 0.9480 0.6245; neighbours 1 P at 1.48 Å, 1 Cd at 2.26 Å, 1 K at 2.74 Å
O ×6 at 0.8049 0.7714 0.7500; neighbours 2 P at 1.59 Å
Volume 199.3 Å³ per formula unit, formation energy -776 kcal/mol

---

K4Cd2S4O19
Space group P2_1/c (No. 14), 116 atoms in the conventional cell
Cell: a = 10.100 Å, b = 9.384 Å, c = 20.001 Å, β = 104.65 °
K ×4 at 0.6235 0.7501 0.4464; neighbours 9 O at 2.61–3.50 Å
K ×4 at 0.9340 0.5530 0.2297; neighbours 9 O at 2.69–3.25 Å
K ×4 at 0.8929 0.2400 0.0701; neighbours 8 O at 2.56–3.42 Å
K ×4 at 0.2913 0.4135 0.3762; neighbours 8 O at 2.56–3.02 Å
Cd ×4 at 0.6052 0.0554 0.7951; neighbours 5 O at 2.13–2.54 Å
Cd ×4 at 0.8209 0.4103 0.8961; neighbours 6 O at 2.17–2.49 Å
S ×4 at 0.8763 0.5929 0.0484; neighbours 4 O at 1.45–1.49 Å
S ×4 at 0.2846 0.3024 0.2134; neighbours 4 O at 1.46–1.48 Å
S ×4 at 0.2582 0.6989 0.2670; neighbours 3 O at 1.50–1.56 Å
S ×4 at 0.6302 0.1121 0.9449; neighbours 4 O at 1.45–1.50 Å
O ×4 at 0.2923 0.3920 0.1536; neighbours 1 S at 1.48 Å, 1 Cd at 2.27 Å, 1 K at 2.71 Å
O ×4 at 0.4549 0.4247 0.8655; neighbours 1 O at 1.20 Å
O ×4 at 0.2969 0.7984 0.0968; neighbours 1 S at 1.50 Å, 2 Cd at 2.31–2.54 Å, 1 K at 3.42 Å
O ×4 at 0.1632 0.3331 0.2376; neighbours 1 S at 1.46 Å, 3 K at 2.85–3.07 Å
O ×4 at 0.9618 0.4987 0.1019; neighbours 1 S at 1.49 Å, 1 Cd at 2.35 Å, 2 K at 2.56–2.69 Å
O ×4 at 0.9706 0.6797 0.0197; neighbours 1 S at 1.47 Å, 1 Cd at 2.49 Å, 2 K at 2.64–3.50 Å
O ×4 at 0.2840 0.8623 0.2738; neighbours 1 S at 1.56 Å, 1 Cd at 2.13 Å, 1 K at 2.82 Å
O ×4 at 0.7878 0.5030 0.9933; neighbours 1 S at 1.49 Å, 1 Cd at 2.23 Å, 2 K at 2.87–2.96 Å
O ×4 at 0.7883 0.6817 0.0784; neighbours 1 S at 1.45 Å, 3 K at 2.56–3.25 Å
O ×4 at 0.1506 0.6854 0.1980; neighbours 1 S at 1.53 Å, 1 Cd at 2.17 Å, 1 K at 2.73 Å
O ×4 at 0.7287 0.0362 0.9994; neighbours 1 S at 1.46 Å, 3 K at 2.69–2.98 Å
O ×4 at 0.9932 0.4405 0.3760; neighbours 1 O at 1.21 Å, 3 K at 3.02–3.12 Å
O ×4 at 0.0493 0.9791 0.0759; neighbours 1 O at 1.21 Å, 1 K at 2.90 Å
O ×4 at 0.2813 0.1511 0.1913; neighbours 1 S at 1.48 Å, 1 Cd at 2.23 Å, 2 K at 3.13–3.27 Å
O ×4 at 0.8171 0.1647 0.1794; neighbours 1 S at 1.50 Å, 3 K at 2.59–2.90 Å
O ×4 at 0.5357 0.3030 0.4720; neighbours 1 S at 1.45 Å, 2 K at 2.61–2.91 Å
O ×4 at 0.4089 0.3266 0.2703; neighbours 1 S at 1.48 Å, 1 Cd at 2.21 Å, 1 K at 2.80 Å
O ×4 at 0.5466 0.4986 0.0864; neighbours 1 O at 1.20 Å, 1 K at 2.87 Å
O ×4 at 0.5520 0.4947 0.3939; neighbours 1 S at 1.50 Å, 1 Cd at 2.23 Å, 2 K at 2.64–2.68 Å
Volume 458.5 Å³ per formula unit, formation energy -1058 kcal/mol

---

K2CdSe2O10
Space group P-1 (No. 2), 15 atoms in the conventional cell
Cell: a = 5.209 Å, b = 6.842 Å, c = 7.269 Å, α = 75.12 °, β = 81.56 °, γ = 70.35 °
K ×2 at 0.1615 0.6758 0.6720; neighbours 10 O at 2.72–3.54 Å
Cd ×1 at 0.5000 0.0000 0.0000; neighbours 6 O at 2.25–2.48 Å
Se ×2 at 0.1575 0.7175 0.1817; neighbours 4 O at 1.62–1.65 Å
O ×2 at 0.1641 0.9190 0.2639; neighbours 1 Se at 1.65 Å, 1 Cd at 2.48 Å, 2 K at 2.84–3.01 Å
O ×2 at 0.8490 0.7317 0.1398; neighbours 1 Se at 1.65 Å, 1 Cd at 2.25 Å, 1 K at 2.79 Å
O ×2 at 0.3448 0.7365 0.9781; neighbours 1 Se at 1.65 Å, 1 Cd at 2.26 Å, 1 K at 2.72 Å
O ×2 at 0.2753 0.4952 0.3351; neighbours 1 Se at 1.62 Å, 3 K at 2.77–2.92 Å
O ×2 at 0.5980 0.9805 0.4444; neighbours 1 O at 1.21 Å, 3 K at 2.91–3.54 Å
Volume 235.3 Å³ per formula unit, formation energy -415 kcal/mol

---

KCdVO4
Space group P2_1/c (No. 14), 112 atoms in the conventional cell
Cell: a = 14.778 Å, b = 5.688 Å, c = 24.651 Å, β = 126.72 °
K ×4 at 0.3879 0.2099 0.1368; neighbours 10 O at 2.61–3.38 Å
K ×4 at 0.9131 0.2101 0.7932; neighbours 9 O at 2.63–3.46 Å
K ×4 at 0.1295 0.7812 0.3837; neighbours 8 O at 2.70–3.07 Å
K ×4 at 0.3537 0.2101 0.9559; neighbours 10 O at 2.68–3.54 Å
V ×4 at 0.9222 0.7749 0.5379; neighbours 4 O at 1.65–1.76 Å
V ×4 at 0.5906 0.2262 0.4572; neighbours 4 O at 1.69–1.73 Å
V ×4 at 0.1678 0.2747 0.2844; neighbours 4 O at 1.65–1.76 Å
V ×4 at 0.6564 0.2603 0.7914; neighbours 4 O at 1.69–1.73 Å
Cd ×4 at 0.1318 0.2537 0.1230; neighbours 6 O at 2.17–2.39 Å
Cd ×4 at 0.5942 0.7717 0.6974; neighbours 5 O at 2.19–2.44 Å
Cd ×4 at 0.1530 0.7851 0.0465; neighbours 5 O at 2.18–2.31 Å
Cd ×4 at 0.6297 0.2513 0.1289; neighbours 6 O at 2.24–2.36 Å
O ×4 at 0.6259 0.1180 0.2181; neighbours 1 V at 1.72 Å, 2 Cd at 2.26–2.36 Å, 1 K at 2.87 Å
O ×4 at 0.5397 0.2460 0.2889; neighbours 1 V at 1.69 Å, 1 Cd at 2.20 Å, 3 K at 3.01–3.38 Å
O ×4 at 0.8938 0.6815 0.8004; neighbours 1 V at 1.73 Å, 1 Cd at 2.17 Å, 3 K at 2.71–3.04 Å
O ×4 at 0.2126 0.9635 0.8287; neighbours 1 V at 1.73 Å, 1 Cd at 2.26 Å, 3 K at 2.70–2.89 Å
O ×4 at 0.6248 0.3214 0.0360; neighbours 1 V at 1.71 Å, 1 Cd at 2.28 Å, 4 K at 2.68–3.30 Å
O ×4 at 0.7038 0.9755 0.8001; neighbours 1 V at 1.73 Å, 2 Cd at 2.34–2.39 Å, 2 K at 2.81–3.46 Å
O ×4 at 0.0767 0.3705 0.7900; neighbours 1 V at 1.65 Å, 3 K at 2.63–2.89 Å
O ×4 at 0.4773 0.4868 0.0960; neighbours 1 V at 1.73 Å, 2 Cd at 2.31–2.44 Å, 2 K at 2.61–3.19 Å
O ×4 at 0.4979 0.0428 0.9203; neighbours 1 V at 1.71 Å, 1 Cd at 2.26 Å, 3 K at 2.86–3.12 Å
O ×4 at 0.1426 0.2678 0.4268; neighbours 1 V at 1.65 Å, 4 K at 2.75–3.07 Å
O ×4 at 0.8368 0.8207 0.9542; neighbours 1 V at 1.74 Å, 2 Cd at 2.25 Å, 1 K at 2.68 Å
O ×4 at 0.2424 0.9297 0.6407; neighbours 1 V at 1.72 Å, 2 Cd at 2.23–2.29 Å, 1 K at 3.01 Å
O ×4 at 0.9555 0.1099 0.9183; neighbours 1 V at 1.73 Å, 2 Cd at 2.31 Å, 1 K at 2.81 Å
O ×4 at 0.2854 0.4100 0.8188; neighbours 1 V at 1.76 Å, 2 Cd at 2.19–2.24 Å, 2 K at 3.08–3.11 Å
O ×4 at 0.0419 0.9267 0.4556; neighbours 1 V at 1.76 Å, 2 Cd at 2.18–2.32 Å, 1 K at 2.87 Å
O ×4 at 0.2906 0.7085 0.5350; neighbours 1 V at 1.69 Å, 1 Cd at 2.21 Å, 3 K at 3.02–3.54 Å
Volume 103.8 Å³ per formula unit, formation energy -348 kcal/mol

* * *

Crystal structure

### CdLa2Se4
Space group I-42d (No. 122), 28 atoms in the conventional cell
Cell: a = 8.768 Å, c = 9.302 Å
La ×8 at 0.8698 0.2500 0.1250; neighbours 8 Se at 2.93–3.31 Å
Cd ×4 at 0.5000 0.0000 0.2500; neighbours 4 Se at 2.80 Å
Se ×16 at 0.4296 0.6946 0.3074; neighbours 1 Cd at 2.80 Å, 4 La at 2.93–3.31 Å
Volume 178.8 Å³ per formula unit, formation energy -287 kcal/mol

* * *

Polymorphs of CdLaMn2O6 (±7 meV/atom)

a) C2, 109.7 Å³ per formula unit, relative energy 0 meV/atom; a = 9.270 Å, b = 5.385 Å, c = 5.365 Å, β = 125.0 °
   La: 12 O at 2.39–3.00 Å
   Mn: 6 O at 1.92–1.95 Å
   Cd: 3 O at 2.26 Å
   O: 2 Mn at 1.92–1.95 Å, 0 to 1 Cd at 2.26 Å, 2 La at 2.39–3.00 Å
b) P1, 109.7 Å³ per formula unit, relative energy 0 meV/atom; a = 5.353 Å, b = 5.359 Å, c = 5.374 Å, α = 60.2 °, β = 60.3 °, γ = 60.4 °
   La: 12 O at 2.38–3.01 Å
   Mn: 6 O at 1.92–1.95 Å
   Cd: 4 O at 2.25–2.61 Å
   O: 2 Mn at 1.92–1.95 Å, 0 to 1 Cd at 2.25–2.61 Å, 2 La at 2.38–3.01 Å
c) R32, 109.7 Å³ per formula unit, relative energy 0 meV/atom; a = 5.384 Å, c = 13.108 Å
   La: 12 O at 2.39–2.99 Å
   Mn: 6 O at 1.92–1.95 Å
   Cd: 3 O at 2.26 Å
   O: 2 Mn at 1.92–1.95 Å, 0 to 1 Cd at 2.26 Å, 2 La at 2.39–2.99 Å

* * *

Polymorphs of Mg14LaCd

a) Amm2, 382.5 Å³ per formula unit, energy above the lowest 0 meV/atom; a = 10.308 Å, b = 6.466 Å, c = 11.476 Å
   La: 10 Mg at 3.24–3.31 Å, 2 Cd at 3.24 Å
   Mg: 8 to 12 Mg at 3.11–3.35 Å, 0 to 2 Cd at 3.03–3.56 Å, 0 to 2 La at 3.24–3.31 Å
   Cd: 10 Mg at 3.03–3.56 Å, 2 La at 3.24 Å
b) P-6m2, 382.1 Å³ per formula unit, energy above the lowest 6 meV/atom; a = 6.535 Å, c = 10.332 Å
   La: 12 Mg at 3.27 Å
   Mg: 10 to 12 Mg at 3.10–3.43 Å, 0 to 2 La at 3.27 Å, 0 to 2 Cd at 3.11–3.27 Å
   Cd: 12 Mg at 3.11–3.27 Å